## Crystal structures (computed, ±0.05 eV/atom)

### CrO3F3
Space group P1 (No. 1), 7 atoms in the conventional cell
Cell: a = 4.664 Å, b = 4.799 Å, c = 5.877 Å, α = 87.56 °, β = 85.57 °, γ = 62.95 °
Cr ×1; neighbours 2 O at 1.57 Å, 2 F at 1.72 Å
O ×1; neighbours 1 Cr at 1.57 Å
O ×1; neighbours 1 F at 1.35 Å
O ×1; neighbours 1 Cr at 1.57 Å
F ×1; neighbours 1 Cr at 1.72 Å
F ×1; neighbours 1 O at 1.35 Å
F ×1; neighbours 1 Cr at 1.72 Å
Volume 116.8 Å³ per formula unit, formation energy -1.162 eV/atom

### LiMn3P3O11
Space group P2_1/c (No. 14), 72 atoms in the conventional cell
Cell: a = 9.869 Å, b = 9.839 Å, c = 10.376 Å, β = 120.82 °
Li ×4; neighbours 3 O at 1.91–2.04 Å
Mn ×4; neighbours 6 O at 2.08–2.35 Å
Mn ×4; neighbours 6 O at 2.07–2.36 Å
Mn ×4; neighbours 6 O at 2.09–2.39 Å
P ×4; neighbours 4 O at 1.49–1.65 Å
P ×4; neighbours 4 O at 1.50–1.57 Å
P ×4; neighbours 4 O at 1.52–1.57 Å
O ×4; neighbours 1 P at 1.53 Å, 1 Li at 1.92 Å, 1 Mn at 2.09 Å
O ×4; neighbours 1 P at 1.50 Å, 1 Mn at 2.08 Å
O ×4; neighbours 2 P at 1.57–1.65 Å
O ×4; neighbours 1 P at 1.49 Å, 1 Mn at 2.08 Å
O ×4; neighbours 1 P at 1.54 Å, 2 Mn at 2.07–2.11 Å
O ×4; neighbours 1 P at 1.50 Å, 1 Li at 1.91 Å, 1 Mn at 2.18 Å
O ×4; neighbours 1 P at 1.57 Å, 3 Mn at 2.19–2.36 Å
O ×4; neighbours 1 P at 1.52 Å, 2 Mn at 2.09–2.35 Å
O ×4; neighbours 1 P at 1.56 Å, 1 Li at 2.04 Å, 2 Mn at 2.17–2.39 Å
O ×4; neighbours 1 P at 1.52 Å, 2 Mn at 2.10–2.28 Å
O ×4; neighbours 1 P at 1.56 Å, 3 Mn at 2.14–2.33 Å
Volume 216.3 Å³ per formula unit, formation energy -2.493 eV/atom

### TlC
Space group Fm-3m (No. 225), 8 atoms in the conventional cell
Cell: a = 4.954 Å
Tl ×4; neighbours 6 C at 2.48 Å, 12 Tl at 3.50 Å
C ×4; neighbours 6 Tl at 2.48 Å
Volume 30.4 Å³ per formula unit, formation energy 2.005 eV/atom
Same arrangement of atoms: PrP, MgY, PuB, MgCe

### CsAu5Ga9
Space group P6_3/mmc (No. 194), 30 atoms in the conventional cell
Cell: a = 7.574 Å, c = 12.189 Å
Cs ×2; neighbours 12 Au at 3.94–4.49 Å, 18 Ga at 3.98–4.00 Å, 2 Cs at 6.09 Å
Ga ×12; neighbours 5 Ga at 2.56–3.02 Å, 4 Au at 2.58–2.77 Å, 2 Cs at 4.00 Å
Ga ×6; neighbours 4 Au at 2.53–2.72 Å, 4 Ga at 3.02 Å, 2 Cs at 3.98 Å
Au ×4; neighbours 9 Ga at 2.69–2.77 Å, 3 Cs at 4.49 Å
Au ×6; neighbours 6 Ga at 2.53–2.58 Å, 2 Au at 3.24 Å, 2 Cs at 3.94 Å
Volume 302.8 Å³ per formula unit, formation energy -0.244 eV/atom